Relaxed crystal structures (calculated, from a machine-learned potential, ±0.7 kcal/mol per atom)

### Rb2MgO2
Space group P2_1/c (No. 14), 40 atoms in the conventional cell
Cell: a = 9.669 Å, b = 6.373 Å, c = 15.843 Å, β = 119.78 °
Rb ×4 at 0.6503 0.3361 0.4661; neighbours 4 O at 2.69–2.98 Å
Rb ×4 at 0.5797 0.8739 0.3312; neighbours 4 O at 2.77–2.92 Å
Rb ×4 at 0.8128 0.0828 0.2343; neighbours 5 O at 2.77–3.67 Å
Rb ×4 at 0.9292 0.5615 0.3773; neighbours 7 O at 2.90–3.68 Å
Mg ×4 at 0.7438 0.6234 0.1253; neighbours 3 O at 1.87–1.92 Å
Mg ×4 at 0.0864 0.0474 0.4595; neighbours 4 O at 1.97–2.00 Å
O ×4 at 0.6396 0.6868 0.1948; neighbours 1 Mg at 1.87 Å, 5 Rb at 2.77–2.97 Å
O ×4 at 0.8686 0.1281 0.4265; neighbours 2 Mg at 1.97 Å, 5 Rb at 2.81–3.37 Å
O ×4 at 0.7605 0.7723 0.0251; neighbours 2 Mg at 1.92–1.99 Å, 5 Rb at 2.69–3.67 Å
O ×4 at 0.8863 0.3976 0.1425; neighbours 2 Mg at 1.92–2.00 Å, 5 Rb at 2.77–3.68 Å
Volume 105.9 Å³ per formula unit, formation energy -216 kcal/mol

---

### RbMgO3
Space group Pm-3m (No. 221), 5 atoms in the conventional cell
Cell: a = 4.180 Å
Rb ×1 at 0.5000 0.5000 0.5000; neighbours 12 O at 2.96 Å
Mg ×1 at 0.0000 0.0000 0.0000; neighbours 6 O at 2.09 Å
O ×3 at 0.0000 0.0000 0.5000; neighbours 2 Mg at 2.09 Å, 4 Rb at 2.96 Å
Volume 73.0 Å³ per formula unit, formation energy -131 kcal/mol
Same arrangement of atoms: HoSbO3, AlUO3, HgSiO3, NpHfO3

---

### RbMg3O4
Space group Pm-3m (No. 221), 8 atoms in the conventional cell
Cell: a = 4.589 Å
Rb ×1 at 0.5000 0.5000 0.5000; neighbours 6 O at 2.29 Å
Mg ×3 at 0.5000 0.0000 0.0000; neighbours 6 O at 2.29 Å
O ×3 at 0.0000 0.5000 0.5000; neighbours 2 Rb at 2.29 Å, 4 Mg at 2.29 Å
O ×1 at 0.0000 0.0000 0.0000; neighbours 6 Mg at 2.29 Å
Volume 96.6 Å³ per formula unit, formation energy -338 kcal/mol
Same arrangement of atoms: Ba3SrO4, Mg3CrO4, Mg3MoO4, Mg3CdO4

---

### RbMgRuO3
Space group I4mm (No. 107), 12 atoms in the conventional cell
Cell: a = 3.969 Å, c = 10.346 Å
Rb ×2 at 0.0000 0.0000 0.1222; neighbours 12 O at 2.81–3.33 Å
Mg ×2 at 0.0000 0.0000 0.8163; neighbours 5 O at 1.96–2.09 Å
Ru ×2 at 0.5000 0.5000 0.9396; neighbours 5 O at 1.94–2.08 Å
O ×4 at 0.5000 0.0000 0.8808; neighbours 2 Ru at 2.08 Å, 2 Mg at 2.09 Å, 4 Rb at 3.19–3.33 Å
O ×2 at 0.5000 0.5000 0.1271; neighbours 1 Ru at 1.94 Å, 1 Mg at 1.96 Å, 4 Rb at 2.81 Å
Volume 81.5 Å³ per formula unit, formation energy -210 kcal/mol
Same arrangement of atoms: RbMgMoO3

---

### Rb2Mg2S3O12
Space group P2_13 (No. 198), 76 atoms in the conventional cell
Cell: a = 9.950 Å
Rb ×4 at 0.5456 0.5456 0.5456; neighbours 15 O at 2.89–3.63 Å
Rb ×4 at 0.3175 0.3175 0.3175; neighbours 15 O at 2.91–3.42 Å
Mg ×4 at 0.8355 0.8355 0.8355; neighbours 6 O at 2.04–2.07 Å
Mg ×4 at 0.1000 0.1000 0.1000; neighbours 6 O at 2.06 Å
S ×12 at 0.5194 0.7135 0.8757; neighbours 4 O at 1.46 Å
O ×12 at 0.5076 0.5726 0.8327; neighbours 1 S at 1.47 Å, 1 Mg at 2.06 Å, 2 Rb at 2.89–3.42 Å
O ×12 at 0.7645 0.9988 0.9440; neighbours 1 S at 1.47 Å, 1 Mg at 2.07 Å, 3 Rb at 3.09–3.22 Å
O ×12 at 0.5408 0.2997 0.7278; neighbours 1 S at 1.47 Å, 1 Mg at 2.07 Å, 3 Rb at 3.02–3.49 Å
O ×12 at 0.6599 0.7495 0.8986; neighbours 1 S at 1.46 Å, 1 Mg at 2.04 Å, 2 Rb at 2.91–3.63 Å
Volume 246.2 Å³ per formula unit, formation energy -986 kcal/mol
Same arrangement of atoms: Rb2Co2S3O12, Rb2Mg2Be3F12, Cs2Be3Mn2F12, Cs2Ni2Mo3O12

---

### RbMgSbO3
Space group Cm (No. 8), 12 atoms in the conventional cell
Cell: a = 10.105 Å, b = 4.110 Å, c = 5.876 Å, β = 121.31 °
Rb ×2 at 0.7425 0.0000 0.7236; neighbours 8 O at 2.77–3.54 Å
Mg ×2 at 0.9320 0.0000 0.3884; neighbours 4 O at 1.92–2.11 Å
Sb ×2 at 0.6604 0.5000 0.1460; neighbours 4 O at 1.92–2.09 Å
O ×2 at 0.7055 0.0000 0.1796; neighbours 1 Mg at 1.96 Å, 2 Sb at 2.09 Å, 2 Rb at 2.89–3.02 Å
O ×2 at 0.0736 0.0000 0.7676; neighbours 1 Sb at 1.92 Å, 1 Mg at 1.92 Å, 3 Rb at 2.77–3.22 Å
O ×2 at 0.8878 0.5000 0.2947; neighbours 1 Sb at 1.99 Å, 2 Mg at 2.11 Å, 3 Rb at 3.13–3.54 Å
Volume 104.3 Å³ per formula unit, formation energy -270 kcal/mol

---

### RbMg14SbO16
Space group Pmm2 (No. 25), 32 atoms in the conventional cell
Cell: a = 8.126 Å, b = 8.265 Å, c = 5.367 Å
Rb ×1 at 0.5000 0.5000 0.8828; neighbours 10 O at 2.41–3.31 Å
Mg ×1 at 0.0000 0.5000 0.9450; neighbours 5 O at 1.89–2.12 Å
Mg ×1 at 0.0000 0.0000 0.9548; neighbours 5 O at 2.02–2.17 Å
Mg ×2 at 0.5000 0.7439 0.4412; neighbours 5 O at 1.98–2.14 Å
Mg ×2 at 0.0000 0.7497 0.5728; neighbours 5 O at 2.02–2.11 Å
Mg ×2 at 0.7529 0.5000 0.4350; neighbours 5 O at 1.96–2.20 Å
Mg ×2 at 0.7517 0.0000 0.4605; neighbours 5 O at 2.07–2.14 Å
Mg ×4 at 0.7558 0.7417 0.9685; neighbours 5 O at 1.99–2.21 Å
Sb ×1 at 0.5000 0.0000 0.9950; neighbours 5 O at 2.00–2.18 Å
O ×2 at 0.7826 0.5000 0.0725; neighbours 4 Mg at 1.89–2.09 Å, 1 Rb at 2.51 Å
O ×2 at 0.7634 0.0000 0.0728; neighbours 4 Mg at 2.02–2.21 Å, 1 Sb at 2.18 Å
O ×4 at 0.7404 0.7507 0.5694; neighbours 5 Mg at 2.07–2.20 Å, 1 Rb at 3.31 Å
O ×1 at 0.5000 0.5000 0.4226; neighbours 4 Mg at 2.02–2.06 Å, 2 Rb at 2.47–2.90 Å
O ×1 at 0.5000 0.0000 0.3860; neighbours 4 Mg at 2.08–2.14 Å, 1 Sb at 2.10 Å
O ×1 at 0.0000 0.5000 0.5575; neighbours 5 Mg at 2.07–2.11 Å
O ×1 at 0.0000 0.0000 0.5501; neighbours 5 Mg at 2.07–2.17 Å
O ×2 at 0.5000 0.7636 0.0733; neighbours 3 Mg at 1.98–2.16 Å, 1 Sb at 2.00 Å, 1 Rb at 2.41 Å
O ×2 at 0.0000 0.7560 0.9490; neighbours 5 Mg at 1.99–2.12 Å
Volume 360.4 Å³ per formula unit, formation energy -1972 kcal/mol

---

### RbMgSbO3
Space group R3m (No. 160), 18 atoms in the conventional cell
Cell: a = 6.156 Å, c = 11.878 Å
Rb ×3 at 0.3333 0.6667 0.5461; neighbours 9 O at 3.18–3.33 Å
Mg ×3 at 0.3333 0.6667 0.9975; neighbours 3 O at 1.89 Å
Sb ×3 at 0.3333 0.6667 0.2417; neighbours 3 O at 1.91 Å
O ×9 at 0.1764 0.3528 0.3186; neighbours 1 Mg at 1.89 Å, 1 Sb at 1.91 Å, 3 Rb at 3.18–3.33 Å
Volume 130.0 Å³ per formula unit, formation energy -271 kcal/mol